Reaction energies between solids at 0 K (calculated, machine-learned potential)

3 Li2S + 2 GaBr3 → 6 LiBr + Ga2S3   -399 ± 40 kJ/mol
6 LiI + Nd2Te3 → 3 Li2Te + 2 NdI3   233 ± 50 kJ/mol
2 Lu2O3 + 3 HfCl4 → 4 LuCl3 + 3 HfO2   -335 ± 40 kJ/mol
3 Cs2O + 2 LaF3 → 6 CsF + La2O3   -657 ± 30 kJ/mol
4 AlI3 + 3 ZrCl4 → 4 AlCl3 + 3 ZrI4   -161 ± 20 kJ/mol
6 AgF + Al2S3 → 3 Ag2S + 2 AlF3   -1257 ± 40 kJ/mol
3 ZnCl2 + 2 NdI3 → 3 ZnI2 + 2 NdCl3   -279 ± 12 kJ/mol
BaCl2 + ZnTe → BaTe + ZnCl2   157 ± 14 kJ/mol
12 LiF + Hf3N4 → 4 Li3N + 3 HfF4   2135 ± 100 kJ/mol
3 SrF2 + 2 LaI3 → 3 SrI2 + 2 LaF3   -110 ± 12 kJ/mol